## Relaxed crystal structure (calculated, from a machine-learned potential, ±3 kJ/mol per atom)

### V2OF5
Space group Pc (No. 7), 16 atoms in the conventional cell
Cell: a = 4.827 Å, b = 4.836 Å, c = 9.687 Å, β = 119.88 °
V ×2 at 0.3239 0.7497 0.8213; neighbours 5 F at 1.90–1.98 Å, 1 O at 2.02 Å
V ×2 at 0.6756 0.2323 0.6913; neighbours 1 O at 1.62 Å, 5 F at 1.90–2.04 Å
O ×2 at 0.6058 0.0458 0.8097; neighbours 2 V at 1.62–2.02 Å
F ×2 at 0.0329 0.4604 0.8196; neighbours 2 V at 1.90–1.98 Å
F ×2 at 0.4003 0.5392 0.6783; neighbours 2 V at 1.90–1.95 Å
F ×2 at 0.9678 0.9684 0.6780; neighbours 2 V at 1.90–1.95 Å
F ×2 at 0.6751 0.4178 0.5018; neighbours 2 V at 1.91–2.04 Å
F ×2 at 0.3194 0.0700 0.4982; neighbours 2 V at 1.93–1.97 Å
Volume 98.0 Å³ per formula unit, formation energy -2298 kJ/mol